Crystal structure (calculated, ±0.7 kcal/mol per atom)

### CaW4O6
Space group Cmcm (No. 63), 44 atoms in the conventional cell
Cell: a = 2.884 Å, b = 11.173 Å, c = 15.571 Å
Ca ×4 at 0.5000 0.2057 0.2500; neighbours 8 O at 2.40–2.52 Å
W ×8 at 0.0000 0.3512 0.4860; neighbours 4 O at 2.08–2.26 Å, 6 W at 2.64–2.88 Å
W ×8 at 0.5000 0.4645 0.1304; neighbours 6 O at 1.96–2.12 Å, 4 W at 2.64–2.88 Å
O ×4 at 0.5000 0.5000 0.0000; neighbours 6 W at 2.07–2.21 Å
O ×8 at 0.5000 0.1013 0.3846; neighbours 3 W at 2.08–2.11 Å, 1 Ca at 2.40 Å
O ×8 at 0.0000 0.3314 0.3416; neighbours 3 W at 2.12–2.26 Å, 2 Ca at 2.47 Å
O ×4 at 0.0000 0.0204 0.2500; neighbours 2 W at 1.96 Å, 2 Ca at 2.52 Å
Volume 125.4 Å³ per formula unit, formation energy -421 kcal/mol